## Relaxed crystal structures (calculated, ±1.2 kcal/mol per atom)

### TaNbV
Space group Fmm2 (No. 42), 12 atoms in the conventional cell
Cell: a = 3.242 Å, b = 4.599 Å, c = 13.362 Å
Ta ×4 at 0.5000 0.0000 0.1728; neighbours 4 V at 2.69–3.14 Å, 6 Ta at 2.81–3.24 Å, 4 Nb at 2.89–3.32 Å
Nb ×4 at 0.5000 0.0000 0.4939; neighbours 4 V at 2.69–3.14 Å, 6 Nb at 2.81–3.24 Å, 4 Ta at 2.89–3.32 Å
V ×4 at 0.0000 0.0000 0.3333; neighbours 4 Ta at 2.69–3.14 Å, 4 Nb at 2.69–3.14 Å, 6 V at 2.81–3.24 Å
Volume 49.8 Å³ per formula unit, formation energy 3 kcal/mol

### TaNb2W
Space group Fm-3m (No. 225), 16 atoms in the conventional cell
Cell: a = 6.507 Å
Ta ×4 at 0.5000 0.0000 0.5000; neighbours 8 Nb at 2.82 Å, 6 W at 3.25 Å
Nb ×8 at 0.2500 0.7500 0.2500; neighbours 4 Ta at 2.82 Å, 4 W at 2.82 Å, 6 Nb at 3.25 Å
W ×4 at 0.0000 0.5000 0.0000; neighbours 8 Nb at 2.82 Å, 6 Ta at 3.25 Å
Volume 68.9 Å³ per formula unit, formation energy 0 kcal/mol

### TaNbW2
Space group Fm-3m (No. 225), 16 atoms in the conventional cell
Cell: a = 6.438 Å
Ta ×4 at 0.0000 0.0000 0.5000; neighbours 8 W at 2.79 Å, 6 Nb at 3.22 Å
Nb ×4 at 0.0000 0.5000 0.5000; neighbours 8 W at 2.79 Å, 6 Ta at 3.22 Å
W ×8 at 0.2500 0.2500 0.2500; neighbours 4 Nb at 2.79 Å, 4 Ta at 2.79 Å, 6 W at 3.22 Å
Volume 66.7 Å³ per formula unit, formation energy -5 kcal/mol

### NbTc
Space group Cmmm (No. 65), 4 atoms in the conventional cell
Cell: a = 3.163 Å, b = 4.576 Å, c = 4.385 Å
Nb ×2 at 0.0000 0.0000 0.5000; neighbours 8 Tc at 2.70–3.17 Å, 6 Nb at 2.78–3.16 Å
Tc ×2 at 0.5000 0.0000 0.0000; neighbours 8 Nb at 2.70–3.17 Å, 6 Tc at 2.78–3.16 Å
Volume 31.7 Å³ per formula unit, formation energy -8 kcal/mol